Crystal structures (computed, machine-learned potential, ±0.07 eV/atom)

Na4GaTa3Si4P2O24
Space group P1 (No. 1), 114 atoms in the conventional cell
Cell: a = 8.761 Å, b = 8.766 Å, c = 22.022 Å, α = 90.16 °, β = 90.30 °, γ = 119.98 °
Na: neighbours 6 to 8 O at 2.27–3.02 Å
Ta: neighbours 6 O at 1.87–2.11 Å
Ga: neighbours 6 O at 1.88–2.24 Å
Si: neighbours 4 O at 1.58–1.66 Å
P: neighbours 4 O at 1.49–1.58 Å
O: neighbours 0 to 1 P at 1.49–1.58 Å, 0 to 1 Ga at 1.88–2.24 Å, 0 to 3 Na at 2.27–3.02 Å, 0 to 1 Si at 1.58–1.66 Å, 0 to 1 Ta at 1.87–2.11 Å
Volume 488.3 Å³ per formula unit, formation energy -2.850 eV/atom

---

CaHP2O8
Space group P-1 (No. 2), 24 atoms in the conventional cell
Cell: a = 4.895 Å, b = 5.651 Å, c = 12.117 Å, α = 98.79 °, β = 94.50 °, γ = 101.42 °
Ca ×2 at 0.5405 0.2117 0.4016; neighbours 7 O at 2.29–2.83 Å
P ×2 at 0.0780 0.2615 0.6081; neighbours 4 O at 1.51–1.60 Å
P ×2 at 0.2473 0.3799 0.1415; neighbours 4 O at 1.46–1.58 Å
H ×2 at 0.5248 0.7278 0.2138; neighbours 1 O at 0.99 Å
O ×2 at 0.1986 0.2418 0.0157; neighbours 1 P at 1.58 Å
O ×2 at 0.0780 0.4832 0.7078; neighbours 1 P at 1.60 Å, 1 Ca at 2.83 Å
O ×2 at 0.2389 0.1216 0.6785; neighbours 1 P at 1.52 Å, 1 Ca at 2.46 Å
O ×2 at 0.3853 0.6501 0.1477; neighbours 1 H at 0.99 Å, 1 P at 1.53 Å
O ×2 at 0.9412 0.3117 0.0797; neighbours 1 P at 1.57 Å
O ×2 at 0.2384 0.3740 0.5203; neighbours 1 P at 1.51 Å, 2 Ca at 2.36–2.39 Å
O ×2 at 0.7807 0.1327 0.5642; neighbours 1 P at 1.51 Å, 2 Ca at 2.36 Å
O ×2 at 0.3343 0.2598 0.2327; neighbours 1 P at 1.46 Å, 1 Ca at 2.29 Å
Volume 161.3 Å³ per formula unit, formation energy -1.947 eV/atom

---

LaThCN
Space group P1 (No. 1), 4 atoms in the conventional cell
Cell: a = 3.753 Å, b = 3.762 Å, c = 6.488 Å, α = 74.05 °, β = 74.08 °, γ = 60.40 °
La ×1 at 0.9649 0.0309 0.9981; neighbours 3 C at 2.60–2.91 Å, 3 N at 2.62–2.91 Å
Th ×1 at 0.4827 0.5193 0.4959; neighbours 3 N at 2.47–2.70 Å, 3 C at 2.50–2.75 Å
C ×1 at 0.7853 0.7305 0.7326; neighbours 3 Th at 2.50–2.75 Å, 3 La at 2.60–2.91 Å
N ×1 at 0.2671 0.2192 0.2734; neighbours 3 Th at 2.47–2.70 Å, 3 La at 2.62–2.91 Å
Volume 75.5 Å³ per formula unit, formation energy -0.907 eV/atom

---

Bi2Te4Cl7
Space group P2_12_12_1 (No. 19), 104 atoms in the conventional cell
Cell: a = 8.704 Å, b = 16.261 Å, c = 22.482 Å
Bi ×4 at 0.6659 0.6245 0.5147; neighbours 6 Cl at 2.49–3.04 Å
Bi ×4 at 0.1364 0.6041 0.4338; neighbours 8 Cl at 2.51–3.37 Å
Bi ×4 at 0.3358 0.3994 0.5611; neighbours 7 Cl at 2.53–3.26 Å
Bi ×4 at 0.8110 0.3750 0.4712; neighbours 6 Cl at 2.48–3.32 Å
Te ×4 at 0.6221 0.9402 0.2981; neighbours 3 Te at 2.76–2.82 Å
Te ×4 at 0.8767 0.8908 0.2297; neighbours 2 Te at 2.69–2.82 Å
Te ×4 at 0.9062 0.7392 0.2758; neighbours 2 Te at 2.69–2.73 Å
Te ×4 at 0.7485 0.6782 0.1803; neighbours 3 Te at 2.73–2.83 Å
Te ×4 at 0.4509 0.7263 0.2120; neighbours 2 Te at 2.66–2.80 Å
Te ×4 at 0.4977 0.7848 0.3211; neighbours 2 Te at 2.66–2.80 Å
Te ×4 at 0.7893 0.5157 0.2230; neighbours 2 Te at 2.66–2.83 Å
Te ×4 at 0.5524 0.4954 0.2965; neighbours 2 Te at 2.66–2.76 Å
Cl ×4 at 0.7444 0.7548 0.4650; neighbours 2 Bi at 2.49–3.37 Å
Cl ×4 at 0.6048 0.7183 0.6088; neighbours 2 Bi at 2.66–3.06 Å
Cl ×4 at 0.9337 0.6044 0.5552; neighbours 2 Bi at 2.52–3.25 Å
Cl ×4 at 0.1687 0.4482 0.4411; neighbours 2 Bi at 2.56–3.17 Å
Cl ×4 at 0.1335 0.5842 0.3233; neighbours 1 Bi at 2.51 Å
Cl ×4 at 0.4247 0.6249 0.4171; neighbours 2 Bi at 2.56–3.04 Å
Cl ×4 at 0.3121 0.5548 0.5618; neighbours 2 Bi at 2.54–3.36 Å
Cl ×4 at 0.3788 0.4088 0.6722; neighbours 1 Bi at 2.53 Å
Cl ×4 at 0.0487 0.3845 0.5863; neighbours 2 Bi at 2.57–3.32 Å
Cl ×4 at 0.7399 0.2467 0.5270; neighbours 2 Bi at 2.51–3.20 Å
Cl ×4 at 0.5456 0.3806 0.4311; neighbours 1 Bi at 2.48 Å
Cl ×4 at 0.8902 0.2831 0.3825; neighbours 2 Bi at 2.58–3.26 Å
Cl ×4 at 0.6563 0.4524 0.5669; neighbours 3 Bi at 2.83–3.04 Å
Cl ×4 at 0.8079 0.5503 0.4157; neighbours 3 Bi at 2.82–3.11 Å
Volume 397.8 Å³ per formula unit, formation energy -0.681 eV/atom

---

Li3Mn2P2O8F3
Space group P-1 (No. 2), 72 atoms in the conventional cell
Cell: a = 8.652 Å, b = 8.654 Å, c = 10.758 Å, α = 95.09 °, β = 90.09 °, γ = 90.14 °
Li ×2 at 0.9992 0.7200 0.5266; neighbours 2 F at 1.90 Å, 2 O at 2.01–2.14 Å
Li ×2 at 0.8731 0.1826 0.0099; neighbours 2 F at 1.88–1.92 Å, 1 O at 2.18 Å
Li ×2 at 0.7854 0.4931 0.9725; neighbours 2 F at 1.89–1.91 Å, 2 O at 2.02–2.14 Å
Li ×2 at 0.7284 0.9942 0.4453; neighbours 2 F at 1.90–1.94 Å, 2 O at 2.05–2.22 Å
Li ×2 at 0.6815 0.6351 0.4890; neighbours 2 F at 1.87–1.89 Å, 1 O at 2.09 Å
Li ×2 at 0.5018 0.2318 0.0532; neighbours 2 F at 1.92–1.95 Å, 2 O at 2.05–2.23 Å
Mn ×2 at 0.7263 0.7424 0.1809; neighbours 4 O at 1.91–1.94 Å, 2 F at 2.04–2.11 Å
Mn ×2 at 0.7755 0.7581 0.8102; neighbours 4 O at 1.90–1.95 Å, 2 F at 2.11–2.16 Å
Mn ×2 at 0.7221 0.2595 0.3161; neighbours 4 O at 1.90–1.97 Å, 2 F at 2.09–2.15 Å
Mn ×2 at 0.7758 0.2439 0.6880; neighbours 4 O at 1.89–1.95 Å, 2 F at 2.05–2.13 Å
P ×2 at 0.9768 0.9936 0.2228; neighbours 4 O at 1.52–1.55 Å
P ×2 at 0.0265 0.4993 0.7498; neighbours 4 O at 1.53 Å
P ×2 at 0.4794 0.5052 0.2771; neighbours 4 O at 1.52–1.55 Å
P ×2 at 0.4764 0.9975 0.2479; neighbours 4 O at 1.52–1.55 Å
O ×2 at 0.9013 0.3865 0.3350; neighbours 1 P at 1.54 Å, 1 Mn at 1.90 Å, 1 Li at 2.01 Å
O ×2 at 0.9598 0.3673 0.6623; neighbours 1 P at 1.53 Å, 1 Mn at 1.95 Å, 1 Li at 2.14 Å
O ×2 at 0.9078 0.8592 0.1388; neighbours 1 P at 1.53 Å, 1 Mn at 1.94 Å
O ×2 at 0.9504 0.8904 0.8624; neighbours 1 P at 1.55 Å, 1 Mn at 1.95 Å, 1 Li at 2.18 Å
O ×2 at 0.8499 0.0743 0.3010; neighbours 1 P at 1.52 Å, 1 Mn at 1.94 Å, 1 Li at 2.05 Å
O ×2 at 0.9010 0.0624 0.6897; neighbours 1 P at 1.52 Å, 1 Mn at 1.91 Å
O ×2 at 0.8529 0.5575 0.1610; neighbours 1 P at 1.53 Å, 1 Mn at 1.94 Å, 1 Li at 2.14 Å
O ×2 at 0.9019 0.5810 0.8327; neighbours 1 P at 1.53 Å, 1 Mn at 1.92 Å, 1 Li at 2.02 Å
O ×2 at 0.5563 0.1206 0.3393; neighbours 1 P at 1.55 Å, 1 Mn at 1.90 Å, 1 Li at 2.22 Å
O ×2 at 0.6034 0.1094 0.6676; neighbours 1 P at 1.52 Å, 1 Mn at 1.89 Å
O ×2 at 0.5868 0.6400 0.7940; neighbours 1 P at 1.52 Å, 1 Mn at 1.92 Å, 1 Li at 2.05 Å
O ×2 at 0.5493 0.6084 0.1844; neighbours 1 P at 1.52 Å, 1 Mn at 1.92 Å
O ×2 at 0.6040 0.4493 0.3668; neighbours 1 P at 1.55 Å, 1 Mn at 1.97 Å, 1 Li at 2.09 Å
O ×2 at 0.6478 0.4123 0.6453; neighbours 1 P at 1.52 Å, 1 Mn at 1.92 Å
O ×2 at 0.5918 0.9123 0.1592; neighbours 1 P at 1.53 Å, 1 Mn at 1.91 Å
O ×2 at 0.6375 0.9279 0.8389; neighbours 1 P at 1.54 Å, 1 Mn at 1.90 Å, 1 Li at 2.23 Å
F ×2 at 0.7293 0.7843 0.3774; neighbours 2 Li at 1.89 Å, 1 Mn at 2.11 Å
F ×2 at 0.8084 0.7291 0.6149; neighbours 2 Li at 1.87–1.90 Å, 1 Mn at 2.11 Å
F ×2 at 0.7038 0.6986 0.9924; neighbours 2 Li at 1.91–1.95 Å, 2 Mn at 2.04–2.16 Å
F ×2 at 0.7953 0.2046 0.4976; neighbours 2 Li at 1.92–1.94 Å, 2 Mn at 2.05–2.15 Å
F ×2 at 0.7065 0.2436 0.1216; neighbours 2 Li at 1.92 Å, 1 Mn at 2.09 Å
F ×2 at 0.7861 0.2941 0.8851; neighbours 2 Li at 1.88 Å, 1 Mn at 2.13 Å
Volume 200.6 Å³ per formula unit, formation energy -2.577 eV/atom

---

MgV4O7F5
Space group P1 (No. 1), 17 atoms in the conventional cell
Cell: a = 5.041 Å, b = 5.250 Å, c = 8.823 Å, α = 105.62 °, β = 90.33 °, γ = 117.04 °
Mg ×1 at 0.0532 0.1130 0.3523; neighbours 3 F at 1.97–2.02 Å, 3 O at 2.00–2.14 Å
V ×1 at 0.7496 0.4991 0.2498; neighbours 4 O at 1.70–2.01 Å, 2 F at 1.98–2.08 Å
V ×1 at 0.5260 0.9861 0.5318; neighbours 4 O at 1.64–2.43 Å, 2 F at 2.08–2.10 Å
V ×1 at 0.2338 0.4752 0.7644; neighbours 3 O at 1.63–2.11 Å, 3 F at 1.90–2.04 Å
V ×1 at 0.9577 0.9974 0.0009; neighbours 3 O at 1.64–2.05 Å, 3 F at 1.90–2.08 Å
O ×1 at 0.8034 0.7622 0.1358; neighbours 2 V at 1.84–1.86 Å, 1 Mg at 2.14 Å
O ×1 at 0.7778 0.2945 0.3626; neighbours 2 V at 1.70–2.43 Å, 1 Mg at 2.00 Å
O ×1 at 0.8262 0.2358 0.0631; neighbours 2 V at 1.64–2.01 Å
O ×1 at 0.8131 0.2634 0.6713; neighbours 2 V at 1.68–1.94 Å
O ×1 at 0.2948 0.7600 0.6233; neighbours 2 V at 1.64–2.11 Å
O ×1 at 0.2101 0.2418 0.8595; neighbours 2 V at 1.63–2.05 Å
O ×1 at 0.6960 0.7890 0.4246; neighbours 2 V at 1.73–1.97 Å, 1 Mg at 2.09 Å
F ×1 at 0.3144 0.2564 0.5565; neighbours 1 Mg at 1.97 Å, 2 V at 2.04–2.10 Å
F ×1 at 0.3076 0.2575 0.1911; neighbours 2 V at 1.98–2.08 Å, 1 Mg at 1.99 Å
F ×1 at 0.2011 0.8076 0.3321; neighbours 1 Mg at 2.02 Å, 2 V at 2.08 Å
F ×1 at 0.1907 0.7699 0.9275; neighbours 2 V at 1.90–2.02 Å
F ×1 at 0.6693 0.7287 0.8177; neighbours 2 V at 1.90–1.95 Å
Volume 198.1 Å³ per formula unit, formation energy -2.701 eV/atom

---

Cs2HgBiBr6
Space group Fm-3m (No. 225), 40 atoms in the conventional cell
Cell: a = 11.351 Å
Cs ×8 at 0.7500 0.2500 0.2500; neighbours 12 Br at 4.01 Å
Hg ×4 at 0.0000 0.0000 0.5000; neighbours 6 Br at 2.82 Å
Bi ×4 at 0.0000 0.0000 0.0000; neighbours 6 Br at 2.85 Å
Br ×24 at 0.7513 0.0000 0.5000; neighbours 1 Hg at 2.82 Å, 1 Bi at 2.85 Å, 4 Cs at 4.01 Å
Volume 365.7 Å³ per formula unit, formation energy -1.184 eV/atom

---

CsPSe6
Space group P-42_1c (No. 114), 64 atoms in the conventional cell
Cell: a = 12.341 Å, c = 12.542 Å
Cs ×2 at 0.0000 0.0000 0.5000; neighbours 16 Se at 3.61–4.73 Å
Cs ×2 at 0.0000 0.0000 0.0000; neighbours 20 Se at 3.69–4.64 Å
Cs ×4 at 0.5000 0.0000 0.2130; neighbours 16 Se at 3.79–4.60 Å
P ×8 at 0.7573 0.7328 0.0838; neighbours 4 Se at 2.14–2.27 Å
Se ×8 at 0.7954 0.8828 0.1810; neighbours 1 P at 2.27 Å, 1 Se at 2.34 Å, 2 Cs at 3.69–3.94 Å
Se ×8 at 0.9154 0.8039 0.3028; neighbours 2 Se at 2.34–2.38 Å, 3 Cs at 3.61–4.62 Å
Se ×8 at 0.5738 0.7159 0.3032; neighbours 2 Se at 2.36–2.38 Å, 3 Cs at 3.74–4.73 Å
Se ×8 at 0.7014 0.6118 0.2078; neighbours 1 P at 2.26 Å, 1 Se at 2.36 Å, 3 Cs at 3.86–4.64 Å
Se ×8 at 0.6240 0.7884 0.9897; neighbours 1 P at 2.14 Å, 3 Cs at 3.88–4.60 Å
Se ×8 at 0.9051 0.6622 0.0270; neighbours 1 P at 2.14 Å, 3 Cs at 3.80–4.34 Å
Volume 238.8 Å³ per formula unit, formation energy -0.422 eV/atom